Crystal structures (calculated, machine-learned potential, ±3 kJ/mol per atom)

### Li5Ni2Fe5O12
Space group C2 (No. 5), 48 atoms in the conventional cell
Cell: a = 5.076 Å, b = 8.751 Å, c = 9.658 Å, β = 100.00 °
Li ×4 at 0.7486 0.0867 0.2401
Li ×4 at 0.7628 0.9157 0.7611
Li ×2 at 0.5000 0.5804 0.0000
Fe ×2 at 0.5000 0.4175 0.5000
Fe ×4 at 0.2601 0.7446 0.7634
Fe ×2 at 0.5000 0.0783 0.5000
Fe ×2 at 0.5000 0.9258 0.0000
Ni ×2 at 0.5000 0.2522 0.0000
Ni ×2 at 0.5000 0.7489 0.5000
O ×4 at 0.1419 0.9101 0.8753
O ×4 at 0.6065 0.2484 0.3789
O ×4 at 0.6256 0.0864 0.8762
O ×4 at 0.6374 0.9144 0.3828
O ×4 at 0.6147 0.7580 0.8737
O ×4 at 0.1348 0.0839 0.3798
Volume 211.2 Å³ per formula unit, formation energy -4260 kJ/mol

### Li2NiFe3O8
Space group C2 (No. 5), 112 atoms in the conventional cell
Cell: a = 11.553 Å, b = 11.649 Å, c = 8.203 Å, β = 90.50 °
Li ×4 at 0.3786 0.1264 0.1280
Li ×4 at 0.3725 0.3741 0.3707
Li ×4 at 0.8806 0.1254 0.1253
Li ×4 at 0.3736 0.8744 0.3729
Fe ×4 at 0.3775 0.2515 0.7525
Fe ×4 at 0.2512 0.3735 0.0037
Fe ×4 at 0.6236 0.9974 0.2499
Fe ×4 at 0.3745 0.5005 0.7554
Fe ×4 at 0.7473 0.1264 0.5025
Fe ×2 at 0.0000 0.1272 0.5000
Fe ×2 at 0.5000 0.8711 0.0000
Ni ×2 at 0.5000 0.1250 0.5000
Ni ×2 at 0.5000 0.3754 0.0000
Ni ×4 at 0.3723 0.7500 0.7459
O ×4 at 0.3779 0.2320 0.5036
O ×4 at 0.4897 0.1225 0.7272
O ×4 at 0.6255 0.9897 0.0117
O ×4 at 0.3839 0.2628 0.9923
O ×4 at 0.2350 0.3691 0.2479
O ×4 at 0.2607 0.3745 0.7614
O ×4 at 0.6246 0.0203 0.5014
O ×4 at 0.4937 0.3777 0.7699
O ×4 at 0.3816 0.4856 0.9966
O ×4 at 0.7437 0.1253 0.2786
O ×4 at 0.7597 0.1328 0.7311
O ×4 at 0.3664 0.5162 0.5076
O ×4 at 0.9839 0.1334 0.7369
O ×4 at 0.3649 0.7398 0.5168
O ×4 at 0.3719 0.7548 0.9736
O ×4 at 0.4855 0.8645 0.7538
Volume 138.0 Å³ per formula unit, formation energy -2131 kJ/mol